# Lowest-energy products of mixtures of solids, 0 K (computed, from a machine-learned potential)

Gd2S3 + Ir2S3: no products of lower energy found
Sb2Se3 + Tb2Se3: no products of lower energy found